# Relaxed crystal structure (calculated, ±0.03 eV per atom)

### LiMn2O3F
Space group C2/m (No. 12), 28 atoms in the conventional cell
Cell: a = 10.168 Å, b = 6.007 Å, c = 5.732 Å, β = 122.75 °
Li ×4 at 0.6038 0.5000 0.8866; neighbours 1 F at 1.85 Å, 3 O at 1.97–2.04 Å
Mn ×2 at 0.0000 0.5000 0.0000; neighbours 4 O at 1.93 Å, 2 F at 2.19 Å
Mn ×2 at 0.0000 0.5000 0.5000; neighbours 6 O at 1.95–2.20 Å
Mn ×4 at 0.2500 0.7500 0.5000; neighbours 4 O at 1.90–1.95 Å, 2 F at 2.20 Å
O ×8 at 0.0236 0.2854 0.2697; neighbours 3 Mn at 1.93–1.95 Å, 1 Li at 2.04 Å
O ×4 at 0.2558 0.5000 0.7072; neighbours 3 Mn at 1.90–2.20 Å, 1 Li at 1.97 Å
F ×4 at 0.2562 0.5000 0.2262; neighbours 1 Li at 1.85 Å, 3 Mn at 2.19 Å
Volume 73.6 Å³ per formula unit, formation energy -16.23 eV per formula unit

---

# Relaxed crystal structures (±3 kJ/mol per atom)

Li2MnO2F
Space group C2/m (No. 12), 24 atoms in the conventional cell
Cell: a = 5.266 Å, b = 2.807 Å, c = 14.203 Å, β = 94.21 °
Li ×4 at 0.6580 0.0000 0.3409; neighbours 3 F at 1.97–2.15 Å, 3 O at 2.11–2.18 Å
Li ×2 at 0.5000 0.5000 0.5000; neighbours 6 F at 1.98–2.13 Å
Li ×2 at 0.0000 0.0000 0.0000; neighbours 6 O at 2.09–2.19 Å
Mn ×4 at 0.6727 0.0000 0.8299; neighbours 6 O at 1.92–2.25 Å, 2 Mn at 2.81 Å
O ×4 at 0.6814 0.0000 0.0910; neighbours 3 Mn at 1.92–2.25 Å, 3 Li at 2.09–2.19 Å
O ×4 at 0.9730 0.0000 0.2491; neighbours 3 Mn at 1.92–2.25 Å, 3 Li at 2.11–2.18 Å
F ×4 at 0.6732 0.0000 0.5798; neighbours 6 Li at 1.97–2.15 Å
Volume 52.3 Å³ per formula unit, formation energy -1462 kJ/mol

---

LiMn6O4F8
Space group P1 (No. 1), 19 atoms in the conventional cell
Cell: a = 4.842 Å, b = 5.570 Å, c = 7.985 Å, α = 86.82 °, β = 88.51 °, γ = 86.24 °
Li ×1 at 0.4879 0.1853 0.8101; neighbours 3 F at 1.81–2.07 Å, 2 O at 1.87–1.91 Å
Mn ×1 at 0.4878 0.5314 0.0303; neighbours 4 F at 2.08–2.16 Å, 2 O at 2.12–2.19 Å
Mn ×1 at 0.5877 0.7892 0.6524; neighbours 3 O at 1.98–2.09 Å, 2 F at 2.27–2.35 Å
Mn ×1 at 0.4883 0.1592 0.3422; neighbours 2 O at 1.90 Å, 4 F at 2.03–2.14 Å
Mn ×1 at 0.9592 0.3129 0.6791; neighbours 2 O at 1.82 Å, 4 F at 2.01–2.23 Å
Mn ×1 at 0.9993 0.6579 0.3413; neighbours 2 O at 1.88–1.92 Å, 4 F at 2.00–2.12 Å
Mn ×1 at 0.9959 0.0010 0.9983; neighbours 5 F at 2.04–2.20 Å, 1 O at 2.06 Å
O ×1 at 0.8320 0.0295 0.7619; neighbours 3 Mn at 1.82–2.09 Å, 1 Li at 1.87 Å
O ×1 at 0.6702 0.4788 0.7804; neighbours 3 Mn at 1.82–2.19 Å, 1 Li at 1.91 Å
O ×1 at 0.6921 0.8682 0.4097; neighbours 3 Mn at 1.90–2.02 Å
O ×1 at 0.2972 0.4535 0.2676; neighbours 3 Mn at 1.88–2.12 Å
F ×1 at 0.7885 0.3522 0.4301; neighbours 3 Mn at 2.03–2.17 Å
F ×1 at 0.8512 0.6793 0.1088; neighbours 3 Mn at 2.00–2.11 Å
F ×1 at 0.6654 0.1848 0.1071; neighbours 3 Mn at 2.04–2.13 Å
F ×1 at 0.3080 0.1420 0.5904; neighbours 1 Li at 2.01 Å, 3 Mn at 2.02–2.35 Å
F ×1 at 0.3641 0.8524 0.9004; neighbours 3 Mn at 2.07–2.27 Å, 1 Li at 2.07 Å
F ×1 at 0.1249 0.6115 0.5798; neighbours 2 Mn at 2.01 Å
F ×1 at 0.1981 0.9615 0.2431; neighbours 3 Mn at 2.04–2.20 Å
F ×1 at 0.1882 0.3223 0.9170; neighbours 1 Li at 1.81 Å, 3 Mn at 2.13–2.23 Å
Volume 214.5 Å³ per formula unit, formation energy -4627 kJ/mol

---

Li6Mn2O5F2
Space group Pc (No. 7), 30 atoms in the conventional cell
Cell: a = 5.006 Å, b = 5.897 Å, c = 9.803 Å, β = 108.05 °
Li ×2 at 0.2056 0.0397 0.8635; neighbours 4 O at 1.92–2.12 Å, 1 F at 2.13 Å
Li ×2 at 0.2334 0.4877 0.8565; neighbours 4 O at 1.94–2.08 Å, 1 F at 2.08 Å
Li ×2 at 0.8150 0.7643 0.8675; neighbours 3 O at 1.87–2.14 Å, 2 F at 1.89–2.33 Å
Li ×2 at 0.7840 0.9675 0.6335; neighbours 4 O at 1.93–2.11 Å, 1 F at 2.09 Å
Li ×2 at 0.7724 0.5257 0.6486; neighbours 4 O at 1.92–2.07 Å, 1 F at 2.20 Å
Li ×2 at 0.1738 0.2197 0.6291; neighbours 2 F at 1.85–1.96 Å, 2 O at 1.87–2.08 Å
Mn ×2 at 0.7358 0.2731 0.8721; neighbours 4 O at 1.85–1.97 Å, 2 F at 2.11–2.27 Å
Mn ×2 at 0.2662 0.7360 0.6296; neighbours 4 O at 1.85–2.00 Å, 2 F at 2.11–2.23 Å
O ×2 at 0.5003 0.2648 0.0003; neighbours 2 Mn at 1.97 Å, 4 Li at 2.07–2.12 Å
O ×2 at 0.9937 0.0522 0.9974; neighbours 4 Li at 1.93–2.14 Å, 2 Mn at 1.97–2.00 Å
O ×2 at 0.9494 0.2580 0.7479; neighbours 1 Mn at 1.85 Å, 5 Li at 1.87–2.07 Å
O ×2 at 0.0503 0.7555 0.7516; neighbours 1 Mn at 1.85 Å, 5 Li at 1.87–2.02 Å
O ×2 at 0.5186 0.5262 0.7626; neighbours 3 Li at 1.94–2.07 Å, 2 Mn at 1.95 Å
F ×2 at 0.4835 0.0243 0.7370; neighbours 4 Li at 1.96–2.33 Å, 2 Mn at 2.11 Å
F ×2 at 0.0179 0.4513 0.5028; neighbours 4 Li at 1.85–2.20 Å, 2 Mn at 2.23–2.27 Å
Volume 137.6 Å³ per formula unit, formation energy -3392 kJ/mol

---

Li8MnO5F
Space group P2_1 (No. 4), 30 atoms in the conventional cell
Cell: a = 5.375 Å, b = 10.762 Å, c = 5.559 Å, β = 118.77 °
Li ×2 at 0.1808 0.7702 0.4770; neighbours 3 O at 1.89–1.95 Å, 1 F at 2.15 Å
Li ×2 at 0.1500 0.1239 0.5185; neighbours 3 O at 1.93–2.05 Å, 1 F at 2.05 Å
Li ×2 at 0.1649 0.4129 0.8298; neighbours 4 O at 1.86–2.16 Å
Li ×2 at 0.1644 0.9313 0.8296; neighbours 3 O at 1.83–1.88 Å
Li ×2 at 0.7869 0.7725 0.8185; neighbours 3 O at 1.91–2.00 Å, 1 F at 2.08 Å
Li ×2 at 0.8849 0.1233 0.8682; neighbours 3 O at 1.89–2.16 Å, 1 F at 1.99 Å
Li ×2 at 0.4897 0.2720 0.7958; neighbours 3 O at 1.91–2.00 Å, 1 F at 2.14 Å
Li ×2 at 0.5142 0.6223 0.8837; neighbours 3 O at 1.90–2.14 Å, 1 F at 2.01 Å
Mn ×2 at 0.5104 0.9816 0.5001; neighbours 4 O at 1.83–2.08 Å
O ×2 at 0.1782 0.9453 0.5016; neighbours 1 Mn at 1.83 Å, 4 Li at 1.87–1.93 Å
O ×2 at 0.1730 0.2118 0.8325; neighbours 7 Li at 1.91–2.16 Å
O ×2 at 0.4934 0.6751 0.5026; neighbours 6 Li at 1.91–2.16 Å, 1 Mn at 2.08 Å
O ×2 at 0.8190 0.9498 0.8356; neighbours 1 Mn at 1.84 Å, 4 Li at 1.86–1.91 Å
O ×2 at 0.5188 0.4481 0.8358; neighbours 4 Li at 1.83–1.92 Å, 1 Mn at 1.83 Å
F ×2 at 0.1577 0.7059 0.8326; neighbours 6 Li at 1.99–2.15 Å
Volume 140.9 Å³ per formula unit, formation energy -3151 kJ/mol

---

Li7MnO3F3
Space group P1 (No. 1), 28 atoms in the conventional cell
Cell: a = 5.397 Å, b = 5.939 Å, c = 9.547 Å, α = 74.84 °, β = 88.50 °, γ = 63.33 °
Li ×1 at 0.4689 0.3672 0.2530; neighbours 2 O at 1.79–1.86 Å, 2 F at 1.87 Å
Li ×1 at 0.4574 0.3565 0.9457; neighbours 2 O at 1.90–1.95 Å, 2 F at 1.90 Å
Li ×1 at 0.4270 0.1069 0.7990; neighbours 2 O at 1.89–1.98 Å, 1 F at 1.89 Å
Li ×1 at 0.1154 0.9218 0.6830; neighbours 3 F at 1.92–2.07 Å, 1 O at 1.92 Å
Li ×1 at 0.0676 0.5968 0.5551; neighbours 2 F at 1.79–1.92 Å, 2 O at 1.93–1.97 Å
Li ×1 at 0.9983 0.6278 0.2451; neighbours 3 O at 1.87–1.97 Å, 1 F at 2.00 Å
Li ×1 at 0.9819 0.6364 0.8952; neighbours 2 F at 1.84–1.96 Å, 2 O at 1.87–1.95 Å
Li ×1 at 0.0112 0.3573 0.1137; neighbours 4 O at 1.89–2.00 Å
Li ×1 at 0.9377 0.3696 0.7546; neighbours 2 F at 1.84–2.00 Å, 2 O at 1.92–1.98 Å
Li ×1 at 0.9751 0.3505 0.4477; neighbours 1 F at 1.82 Å, 3 O at 1.86–2.05 Å
Li ×1 at 0.9708 0.0403 0.3213; neighbours 3 F at 2.03–2.34 Å, 3 O at 2.09–2.29 Å
Li ×1 at 0.5513 0.9944 0.1845; neighbours 4 O at 2.05–2.25 Å
Li ×1 at 0.5465 0.6514 0.0496; neighbours 2 O at 1.83–1.99 Å, 2 F at 1.96–2.04 Å
Li ×1 at 0.5067 0.6445 0.3962; neighbours 3 F at 1.81–1.89 Å, 1 O at 1.89 Å
Mn ×1 at 0.9771 0.0186 0.0078; neighbours 3 O at 2.06–2.08 Å, 3 F at 2.20–2.37 Å
Mn ×1 at 0.4921 0.0203 0.4960; neighbours 3 O at 2.09–2.15 Å, 3 F at 2.19–2.44 Å
O ×1 at 0.7026 0.2624 0.1200; neighbours 6 Li at 1.79–2.15 Å, 1 Mn at 2.06 Å
O ×1 at 0.1971 0.2149 0.6244; neighbours 5 Li at 1.86–1.97 Å, 1 Mn at 2.09 Å
O ×1 at 0.2100 0.2411 0.2999; neighbours 6 Li at 1.86–2.25 Å, 1 Mn at 2.15 Å
O ×1 at 0.1718 0.2554 0.9400; neighbours 5 Li at 1.90–1.98 Å, 1 Mn at 2.08 Å
O ×1 at 0.8223 0.7490 0.0557; neighbours 5 Li at 1.83–2.17 Å, 1 Mn at 2.07 Å
O ×1 at 0.7863 0.7533 0.3913; neighbours 6 Li at 1.87–2.29 Å, 1 Mn at 2.13 Å
F ×1 at 0.6939 0.2293 0.8041; neighbours 3 Li at 1.84–1.90 Å, 1 Mn at 2.20 Å
F ×1 at 0.6854 0.2810 0.4268; neighbours 4 Li at 1.82–2.03 Å, 1 Mn at 2.19 Å
F ×1 at 0.8548 0.7470 0.7001; neighbours 4 Li at 1.84–2.07 Å, 1 Mn at 2.44 Å
F ×1 at 0.2685 0.7728 0.5255; neighbours 4 Li at 1.79–2.27 Å, 1 Mn at 2.25 Å
F ×1 at 0.3031 0.7344 0.2149; neighbours 5 Li at 1.88–2.34 Å, 1 Mn at 2.37 Å
F ×1 at 0.2902 0.7288 0.8825; neighbours 4 Li at 1.90–1.96 Å, 1 Mn at 2.37 Å
Volume 131.2 Å³ per formula unit, formation energy -3297 kJ/mol

---

Li2MnO2F
Space group Cmcm (No. 63), 24 atoms in the conventional cell
Cell: a = 3.585 Å, b = 16.440 Å, c = 3.875 Å
Li ×4 at 0.5000 0.3859 0.2500; neighbours 1 F at 1.94 Å, 4 O at 1.94–1.99 Å
Li ×4 at 0.0000 0.2267 0.2500; neighbours 4 F at 1.92–1.94 Å, 1 O at 2.00 Å
Mn ×4 at 0.5000 0.9318 0.7500; neighbours 5 O at 1.89–2.12 Å
O ×4 at 0.5000 0.3952 0.7500; neighbours 2 Mn at 1.89 Å, 3 Li at 1.94–2.00 Å
O ×4 at 0.5000 0.9390 0.2500; neighbours 3 Mn at 1.94–2.12 Å, 2 Li at 1.99 Å
F ×4 at 0.5000 0.2679 0.2500; neighbours 5 Li at 1.92–1.94 Å
Volume 57.1 Å³ per formula unit, formation energy -1426 kJ/mol

---

LiMn2OF3
Space group Pnma (No. 62), 28 atoms in the conventional cell
Cell: a = 10.498 Å, b = 6.226 Å, c = 5.139 Å
Li ×4 at 0.5896 0.7500 0.9745; neighbours 1 O at 1.83 Å, 3 F at 1.92–1.93 Å
Mn ×4 at 0.7382 0.2500 0.9920; neighbours 1 O at 2.03 Å, 5 F at 2.10–2.28 Å
Mn ×4 at 0.5000 0.5000 0.5000; neighbours 2 O at 2.00 Å, 4 F at 2.27 Å
O ×4 at 0.5858 0.7500 0.3299; neighbours 1 Li at 1.83 Å, 3 Mn at 2.00–2.03 Å
F ×4 at 0.5700 0.2500 0.2119; neighbours 1 Li at 1.93 Å, 3 Mn at 2.10–2.27 Å
F ×8 at 0.6676 0.9781 0.7818; neighbours 1 Li at 1.92 Å, 3 Mn at 2.14–2.28 Å
Volume 84.0 Å³ per formula unit, formation energy -1828 kJ/mol

---

Li2Mn2OF6
Space group C2/c (No. 15), 44 atoms in the conventional cell
Cell: a = 10.219 Å, b = 9.658 Å, c = 5.486 Å, β = 101.64 °
Li ×8 at 0.1643 0.6546 0.9806; neighbours 4 F at 1.77–1.90 Å
Mn ×8 at 0.8930 0.1184 0.4906; neighbours 3 F at 1.81–1.89 Å, 2 O at 1.90–2.27 Å
O ×4 at 0.0000 0.0135 0.7500; neighbours 4 Mn at 1.90–2.27 Å
F ×8 at 0.2514 0.5040 0.4780; neighbours 1 Li at 1.77 Å, 1 Mn at 1.81 Å
F ×8 at 0.9819 0.7460 0.4831; neighbours 1 Li at 1.78 Å, 1 Mn at 1.82 Å
F ×8 at 0.7801 0.7668 0.7613; neighbours 1 Mn at 1.89 Å, 2 Li at 1.89 Å
Volume 132.6 Å³ per formula unit, formation energy -2907 kJ/mol